## Crystal structure (calculated, machine-learned potential, ±3 kJ/mol per atom)

LiFeNbO4
Space group P4_3 (No. 78), 28 atoms in the conventional cell
Cell: a = 6.023 Å, c = 8.599 Å
Li ×4 at 0.0001 0.2355 0.0007; neighbours 6 O at 2.07–2.21 Å
Nb ×4 at 0.2482 0.2523 0.6250; neighbours 4 O at 1.84–1.87 Å
Fe ×4 at 0.5003 0.7563 0.4998; neighbours 6 O at 2.06–2.16 Å
O ×4 at 0.9980 0.2501 0.2532; neighbours 1 Nb at 1.84 Å, 2 Li at 2.08–2.17 Å, 1 Fe at 2.11 Å
O ×4 at 0.0048 0.7443 0.2468; neighbours 1 Nb at 1.85 Å, 1 Fe at 2.06 Å, 2 Li at 2.07–2.19 Å
O ×4 at 0.2506 0.5014 0.0018; neighbours 1 Nb at 1.86 Å, 2 Fe at 2.13–2.16 Å, 1 Li at 2.20 Å
O ×4 at 0.2584 0.5046 0.4979; neighbours 1 Nb at 1.87 Å, 2 Fe at 2.10–2.13 Å, 1 Li at 2.21 Å
Volume 78.0 Å³ per formula unit, formation energy -1582 kJ/mol